Relaxed crystal structures (calculated, ±0.05 eV per atom)

### CsGdO3
Space group Pm-3m (No. 221), 5 atoms in the conventional cell
Cell: a = 4.571 Å
Cs ×1 at 0.5000 0.5000 0.5000
Gd ×1 at 0.0000 0.0000 0.0000
O ×3 at 0.0000 0.0000 0.5000
Volume 95.5 Å³ per formula unit, formation energy -9.82 eV per formula unit

### Cs3GdP2O8
Space group P2_1 (No. 4), 56 atoms in the conventional cell
Cell: a = 10.273 Å, b = 10.348 Å, c = 10.518 Å, β = 107.85 °
Cs ×2 at 0.7149 0.8969 0.4792
Cs ×2 at 0.5241 0.3178 0.2807
Cs ×2 at 0.0323 0.2680 0.1677
Cs ×2 at 0.3320 0.5146 0.9565
Cs ×2 at 0.0092 0.9165 0.2924
Cs ×2 at 0.2718 0.9824 0.0654
Gd ×2 at 0.8401 0.5642 0.3349
Gd ×2 at 0.3414 0.7087 0.3319
P ×2 at 0.0951 0.5863 0.1420
P ×2 at 0.3621 0.0561 0.4236
P ×2 at 0.5987 0.6954 0.1473
P ×2 at 0.1348 0.7144 0.5774
O ×2 at 0.9752 0.5690 0.2003
O ×2 at 0.2251 0.5185 0.2353
O ×2 at 0.0542 0.5313 0.0014
O ×2 at 0.6312 0.5480 0.1649
O ×2 at 0.5664 0.7346 0.0022
O ×2 at 0.7304 0.7606 0.2389
O ×2 at 0.4764 0.7256 0.1989
O ×2 at 0.2920 0.1441 0.3074
O ×2 at 0.3836 0.9200 0.3715
O ×2 at 0.5054 0.1094 0.5010
O ×2 at 0.2790 0.0430 0.5210
O ×2 at 0.1231 0.8513 0.6330
O ×2 at 0.2164 0.7219 0.4768
O ×2 at 0.9873 0.6710 0.5020
O ×2 at 0.2015 0.6220 0.6907
O ×2 at 0.1380 0.7308 0.1470
Volume 266.1 Å³ per formula unit, formation energy -40.30 eV per formula unit

### CsGdS2
Space group R-3m (No. 166), 12 atoms in the conventional cell
Cell: a = 4.092 Å, c = 23.944 Å
Cs ×3 at 0.3333 0.6667 0.6667
Gd ×3 at 0.6667 0.3333 0.8333
S ×6 at 0.0000 0.0000 0.7716
Volume 115.8 Å³ per formula unit, formation energy -8.51 eV per formula unit

### CsGdTe4
Space group P4/nbm (No. 125), 12 atoms in the conventional cell, origin choice 2
Cell: a = 6.841 Å, c = 9.293 Å
Cs ×2 at 0.2500 0.2500 0.0000
Gd ×2 at 0.2500 0.2500 0.5000
Te ×8 at 0.1062 0.6062 0.3051
Volume 217.4 Å³ per formula unit, formation energy -6.80 eV per formula unit

### Cs3Ge
Space group P6_3/mmc (No. 194), 8 atoms in the conventional cell
Cell: a = 8.670 Å, c = 6.149 Å
Cs ×6 at 0.3684 0.1842 0.7500
Ge ×2 at 0.6667 0.3333 0.2500
Volume 200.2 Å³ per formula unit, formation energy 0.71 eV per formula unit

### CsGe
Space group P-43n (No. 218), 64 atoms in the conventional cell
Cell: a = 13.516 Å
Cs ×8 at 0.3318 0.3318 0.3318
Cs ×24 at 0.3356 0.1424 0.0645
Ge ×8 at 0.0672 0.0672 0.0672
Ge ×24 at 0.0628 0.3161 0.4275
Volume 77.2 Å³ per formula unit, formation energy -0.56 eV per formula unit